Relaxed crystal structure (calculated, ±0.03 eV/atom)

### MgSc2O4
Space group Fd-3m (No. 227), 56 atoms in the conventional cell, origin choice 2
Cell: a = 8.725 Å
Mg ×8 at 0.1250 0.1250 0.1250; neighbours 4 O at 2.02 Å
Sc ×16 at 0.0000 0.2500 0.7500; neighbours 6 O at 2.11 Å
O ×32 at 0.0089 0.2411 0.5089; neighbours 1 Mg at 2.02 Å, 3 Sc at 2.11 Å
Volume 83.0 Å³ per formula unit, formation energy -3.694 eV/atom